Crystal structures (computed, ±0.05 eV/atom)

### Na10U8W5O44
Space group C2/c (No. 15), 268 atoms in the conventional cell
Cell: a = 24.315 Å, b = 23.446 Å, c = 6.784 Å, β = 94.80 °
Na ×8 at 0.2503 0.3785 0.6831; neighbours 7 O at 2.41–2.92 Å
Na ×8 at 0.2525 0.2957 0.1987; neighbours 5 O at 2.35–2.52 Å
Na ×4 at 0.0000 0.0474 0.7500; neighbours 8 O at 2.49–3.04 Å
Na ×8 at 0.2462 0.4576 0.1712; neighbours 7 O at 2.47–2.73 Å
Na ×4 at 0.0000 0.6104 0.7500; neighbours 8 O at 2.30–2.83 Å
Na ×4 at 0.0000 0.1073 0.2500; neighbours 6 O at 2.34–2.59 Å
Na ×4 at 0.0000 0.4519 0.7500; neighbours 8 O at 2.43–2.96 Å
U ×8 at 0.8768 0.3735 0.5136; neighbours 7 O at 1.83–2.50 Å
U ×8 at 0.1267 0.5339 0.9539; neighbours 7 O at 1.85–2.55 Å
U ×8 at 0.1247 0.8728 0.0914; neighbours 7 O at 1.83–2.50 Å
U ×8 at 0.3723 0.5332 0.3742; neighbours 7 O at 1.86–2.54 Å
W ×8 at 0.8630 0.2029 0.3794; neighbours 6 O at 1.76–2.24 Å
W ×8 at 0.8684 0.2998 0.0348; neighbours 6 O at 1.75–2.24 Å
W ×4 at 0.0000 0.7551 0.7500; neighbours 4 O at 1.77 Å
O ×8 at 0.9600 0.2901 0.0851; neighbours 2 W at 1.77–2.24 Å, 1 Na at 2.73 Å
O ×8 at 0.3696 0.6299 0.2743; neighbours 1 W at 1.87 Å, 2 U at 2.37–2.50 Å, 1 Na at 2.92 Å
O ×8 at 0.2995 0.6298 0.8725; neighbours 1 U at 1.84 Å, 3 Na at 2.35–2.73 Å
O ×8 at 0.1191 0.3119 0.7156; neighbours 1 W at 1.77 Å, 1 U at 2.33 Å
O ×8 at 0.8711 0.2187 0.0658; neighbours 2 W at 1.91–2.19 Å, 1 U at 2.40 Å
O ×8 at 0.8759 0.7174 0.8543; neighbours 2 W at 1.91–2.20 Å, 1 U at 2.39 Å
O ×8 at 0.0494 0.1239 0.5552; neighbours 1 U at 1.83 Å, 2 Na at 2.34–2.58 Å
O ×8 at 0.1390 0.5440 0.6359; neighbours 3 U at 2.20 Å, 1 Na at 2.60 Å
O ×8 at 0.4492 0.4666 0.8909; neighbours 1 U at 1.86 Å, 3 Na at 2.38–2.66 Å
O ×8 at 0.3753 0.5599 0.6835; neighbours 3 U at 2.19–2.54 Å, 1 Na at 3.04 Å
O ×8 at 0.6303 0.5442 0.4476; neighbours 3 U at 2.18 Å
O ×8 at 0.9519 0.3799 0.5262; neighbours 1 U at 1.83 Å, 2 Na at 2.30–2.49 Å
O ×8 at 0.9548 0.8004 0.8708; neighbours 2 W at 1.78–2.24 Å, 1 Na at 2.59 Å
O ×8 at 0.8764 0.1891 0.6366; neighbours 1 W at 1.78 Å, 1 U at 2.35 Å
O ×8 at 0.2033 0.3063 0.4804; neighbours 1 W at 1.75 Å, 2 Na at 2.35–2.41 Å
O ×8 at 0.8860 0.3711 0.1487; neighbours 1 W at 1.88 Å, 2 U at 2.34–2.50 Å, 1 Na at 2.83 Å
O ×8 at 0.9497 0.5294 0.5805; neighbours 1 U at 1.85 Å, 3 Na at 2.43–2.68 Å
O ×8 at 0.8787 0.4402 0.7389; neighbours 3 U at 2.18–2.55 Å, 1 Na at 2.96 Å
O ×8 at 0.2954 0.5361 0.3546; neighbours 1 U at 1.87 Å, 3 Na at 2.47–2.55 Å
O ×8 at 0.1993 0.3668 0.9989; neighbours 1 U at 1.85 Å, 3 Na at 2.45–2.64 Å
O ×8 at 0.2029 0.4570 0.4886; neighbours 1 U at 1.86 Å, 3 Na at 2.48–2.54 Å
O ×8 at 0.2905 0.7072 0.3650; neighbours 1 W at 1.76 Å, 3 Na at 2.35–2.52 Å
Volume 963.4 Å³ per formula unit, formation energy -2.792 eV/atom

### BaEuO3
Space group Pm-3m (No. 221), 5 atoms in the conventional cell
Cell: a = 4.379 Å
Ba ×1 at 0.0000 0.0000 0.0000; neighbours 12 O at 3.10 Å
Eu ×1 at 0.5000 0.5000 0.5000; neighbours 6 O at 2.19 Å
O ×3 at 0.5000 0.5000 0.0000; neighbours 2 Eu at 2.19 Å, 4 Ba at 3.10 Å
Volume 83.9 Å³ per formula unit, formation energy -2.701 eV/atom
Same arrangement of atoms: SrCoO3, RbAuCl3, BaTiO3, UReO3

### CoHgC4N4Se4
Space group I-4 (No. 82), 28 atoms in the conventional cell
Cell: a = 11.246 Å, c = 4.622 Å
Co ×2 at 0.5000 0.5000 0.0000; neighbours 4 N at 1.95 Å
Hg ×2 at 0.5000 0.0000 0.2500; neighbours 4 Se at 2.66 Å
C ×8 at 0.4231 0.7193 0.3668; neighbours 1 N at 1.16 Å, 1 Se at 1.81 Å
Se ×8 at 0.3761 0.8477 0.5725; neighbours 1 C at 1.81 Å, 1 Hg at 2.66 Å
N ×8 at 0.4525 0.6356 0.2376; neighbours 1 C at 1.16 Å, 1 Co at 1.95 Å
Volume 292.3 Å³ per formula unit, formation energy 0.265 eV/atom

### MgNiFeV4O12
Space group P1 (No. 1), 19 atoms in the conventional cell
Cell: a = 5.750 Å, b = 6.259 Å, c = 6.799 Å, α = 81.81 °, β = 78.12 °, γ = 75.95 °
Mg ×1 at 0.3815 0.3985 0.7324; neighbours 5 O at 1.97–2.15 Å
V ×1 at 0.7332 0.6793 0.7630; neighbours 5 O at 1.72–2.08 Å
V ×1 at 0.1906 0.8610 0.6048; neighbours 5 O at 1.75–2.12 Å
V ×1 at 0.8124 0.1756 0.3995; neighbours 5 O at 1.76–2.21 Å
V ×1 at 0.2564 0.3754 0.2616; neighbours 5 O at 1.63–2.27 Å
Fe ×1 at 0.8000 0.0887 0.9109; neighbours 5 O at 1.84–2.12 Å
Ni ×1 at 0.2554 0.9476 0.0891; neighbours 6 O at 1.98–2.12 Å
O ×1 at 0.6253 0.8264 0.9714; neighbours 1 V at 1.72 Å, 1 Fe at 2.08 Å, 1 Ni at 2.10 Å
O ×1 at 0.7044 0.3831 0.8228; neighbours 1 Fe at 1.84 Å, 1 V at 1.88 Å, 1 Mg at 2.05 Å
O ×1 at 0.1530 0.0100 0.8191; neighbours 1 V at 1.79 Å, 1 Fe at 1.96 Å, 1 Ni at 2.00 Å
O ×1 at 0.4961 0.7000 0.6124; neighbours 2 V at 1.81–1.84 Å, 1 Mg at 2.15 Å
O ×1 at 0.8099 0.9807 0.6272; neighbours 3 V at 1.83–2.12 Å, 1 Fe at 2.12 Å
O ×1 at 0.0730 0.6026 0.6905; neighbours 2 V at 1.87 Å, 1 Mg at 1.97 Å
O ×1 at 0.9346 0.4162 0.3598; neighbours 2 V at 1.78–1.80 Å
O ×1 at 0.2069 0.0277 0.3753; neighbours 3 V at 1.75–2.27 Å, 1 Ni at 2.03 Å
O ×1 at 0.4765 0.2997 0.4391; neighbours 2 V at 1.86–1.88 Å, 1 Mg at 2.10 Å
O ×1 at 0.8714 0.0512 0.1727; neighbours 1 V at 1.76 Å, 1 Fe at 1.88 Å, 1 Ni at 2.12 Å
O ×1 at 0.2619 0.6330 0.1833; neighbours 1 V at 1.63 Å, 1 Ni at 1.98 Å
O ×1 at 0.3221 0.2564 0.0355; neighbours 1 V at 1.74 Å, 1 Ni at 2.03 Å, 1 Mg at 2.12 Å
Volume 231.2 Å³ per formula unit, formation energy -2.193 eV/atom

### SrCo2H2Se4O12
Space group P2/c (No. 13), 84 atoms in the conventional cell
Cell: a = 13.753 Å, b = 5.261 Å, c = 19.420 Å, β = 130.18 °
Sr ×2 at 0.0000 0.4598 0.2500; neighbours 8 O at 2.51–2.77 Å
Sr ×2 at 0.5000 0.6716 0.2500; neighbours 8 O at 2.50–2.75 Å
Co ×4 at 0.2521 0.0481 0.7551; neighbours 6 O at 2.07–2.16 Å
Co ×4 at 0.7512 0.4024 0.9969; neighbours 6 O at 2.06–2.14 Å
H ×4 at 0.7486 0.7759 0.1150; neighbours 1 O at 1.01 Å
H ×4 at 0.2473 0.0947 0.1209; neighbours 1 O at 1.00 Å
Se ×4 at 0.9360 0.9170 0.0931; neighbours 3 O at 1.68–1.71 Å
Se ×4 at 0.4240 0.1082 0.0901; neighbours 3 O at 1.69 Å
Se ×4 at 0.6452 0.4286 0.1150; neighbours 3 O at 1.65–1.80 Å
Se ×4 at 0.1479 0.4705 0.1220; neighbours 3 O at 1.65–1.81 Å
O ×4 at 0.8988 0.2009 0.1103; neighbours 1 Se at 1.68 Å, 1 Co at 2.08 Å, 1 Sr at 2.51 Å
O ×4 at 0.0698 0.8405 0.1989; neighbours 1 Se at 1.70 Å, 1 Co at 2.07 Å, 1 Sr at 2.67 Å
O ×4 at 0.8336 0.7167 0.0881; neighbours 1 Se at 1.71 Å, 1 Co at 2.14 Å, 1 Sr at 2.77 Å
O ×4 at 0.3919 0.3863 0.1155; neighbours 1 Se at 1.69 Å, 1 Co at 2.08 Å, 1 Sr at 2.50 Å
O ×4 at 0.5631 0.0215 0.1914; neighbours 1 Se at 1.70 Å, 1 Co at 2.07 Å, 1 Sr at 2.59 Å
O ×4 at 0.3232 0.9161 0.0889; neighbours 1 Se at 1.70 Å, 1 Co at 2.11 Å, 1 Sr at 2.75 Å
O ×4 at 0.6276 0.3624 0.0242; neighbours 1 Se at 1.65 Å, 1 Co at 2.09 Å
O ×4 at 0.7830 0.2901 0.2013; neighbours 1 Se at 1.68 Å, 1 Co at 2.16 Å, 1 Sr at 2.64 Å
O ×4 at 0.6921 0.7566 0.1308; neighbours 1 H at 1.01 Å, 1 Se at 1.80 Å, 1 Co at 2.09 Å
O ×4 at 0.1297 0.5388 0.0316; neighbours 1 Se at 1.65 Å, 1 Co at 2.06 Å
O ×4 at 0.2827 0.6172 0.2076; neighbours 1 Se at 1.68 Å, 1 Co at 2.15 Å, 1 Sr at 2.55 Å
O ×4 at 0.1967 0.1404 0.1393; neighbours 1 H at 1.00 Å, 1 Se at 1.81 Å, 1 Co at 2.10 Å
Volume 268.4 Å³ per formula unit, formation energy -1.350 eV/atom

### Sr10Mg5Mo3W2O30
Space group P-1 (No. 2), 50 atoms in the conventional cell
Cell: a = 5.570 Å, b = 5.571 Å, c = 19.959 Å, α = 97.95 °, β = 97.89 °, γ = 90.73 °
Sr ×2 at 0.5495 0.0506 0.0997; neighbours 12 O at 2.60–2.99 Å
Sr ×2 at 0.1482 0.6509 0.2992; neighbours 12 O at 2.59–3.03 Å
Sr ×2 at 0.7499 0.2502 0.5003; neighbours 12 O at 2.57–3.02 Å
Sr ×2 at 0.3518 0.8493 0.7011; neighbours 12 O at 2.58–2.99 Å
Sr ×2 at 0.9511 0.4495 0.9001; neighbours 12 O at 2.59–2.99 Å
Mg ×1 at 0.5000 0.5000 0.0000; neighbours 6 O at 2.04 Å
Mg ×2 at 0.0994 0.1006 0.1998; neighbours 6 O at 2.04 Å
Mg ×2 at 0.6996 0.7004 0.3999; neighbours 6 O at 2.04 Å
Mo ×2 at 0.4008 0.3996 0.8003; neighbours 6 O at 1.90 Å
Mo ×1 at 0.0000 0.0000 0.0000; neighbours 6 O at 1.90 Å
W ×2 at 0.1995 0.2002 0.3998; neighbours 6 O at 1.91 Å
O ×2 at 0.2435 0.7614 0.9997; neighbours 1 Mo at 1.91 Å, 1 Mg at 2.05 Å, 4 Sr at 2.74–2.79 Å
O ×2 at 0.8402 0.3590 0.1993; neighbours 1 Mo at 1.91 Å, 1 Mg at 2.05 Å, 4 Sr at 2.76 Å
O ×2 at 0.4344 0.9522 0.3992; neighbours 1 W at 1.91 Å, 1 Mg at 2.05 Å, 4 Sr at 2.73–2.82 Å
O ×2 at 0.0352 0.5519 0.5998; neighbours 1 W at 1.91 Å, 1 Mg at 2.05 Å, 4 Sr at 2.73–2.82 Å
O ×2 at 0.6414 0.1584 0.8000; neighbours 1 Mo at 1.91 Å, 1 Mg at 2.05 Å, 4 Sr at 2.75–2.77 Å
O ×2 at 0.8472 0.8480 0.2135; neighbours 1 Mo at 1.90 Å, 1 Mg at 2.05 Å, 4 Sr at 2.59–2.98 Å
O ×2 at 0.4538 0.4426 0.4138; neighbours 1 W at 1.91 Å, 1 Mg at 2.04 Å, 4 Sr at 2.57–3.03 Å
O ×2 at 0.0548 0.0421 0.6144; neighbours 1 W at 1.91 Å, 1 Mg at 2.04 Å, 4 Sr at 2.58–3.02 Å
O ×2 at 0.6484 0.6474 0.8142; neighbours 1 Mo at 1.90 Å, 1 Mg at 2.05 Å, 4 Sr at 2.60–2.98 Å
O ×2 at 0.2453 0.2502 0.0139; neighbours 1 Mo at 1.90 Å, 1 Mg at 2.05 Å, 4 Sr at 2.59–2.99 Å
O ×2 at 0.1859 0.1876 0.3031; neighbours 1 W at 1.91 Å, 1 Mg at 2.04 Å, 4 Sr at 2.60–2.99 Å
O ×2 at 0.7863 0.7876 0.5036; neighbours 1 W at 1.91 Å, 1 Mg at 2.05 Å, 4 Sr at 2.60–2.99 Å
O ×2 at 0.3860 0.3874 0.7041; neighbours 1 Mo at 1.90 Å, 1 Mg at 2.05 Å, 4 Sr at 2.59–2.99 Å
O ×2 at 0.9858 0.9874 0.9038; neighbours 1 Mo at 1.90 Å, 1 Mg at 2.05 Å, 4 Sr at 2.59–2.99 Å
O ×2 at 0.5855 0.5875 0.1035; neighbours 1 Mo at 1.90 Å, 1 Mg at 2.04 Å, 4 Sr at 2.60–2.99 Å
Volume 607.3 Å³ per formula unit, formation energy -2.968 eV/atom

---

Crystal structure (±0.03 eV/atom)

V6O7F5
Space group P1 (No. 1), 18 atoms in the conventional cell
Cell: a = 4.602 Å, b = 5.526 Å, c = 7.538 Å, α = 85.79 °, β = 89.28 °, γ = 89.71 °
V ×1 at 0.5179 0.8419 0.6740; neighbours 3 O at 1.86–1.97 Å, 3 F at 2.02–2.07 Å
V ×1 at 0.4552 0.4861 0.0155; neighbours 4 O at 1.74–1.98 Å, 2 F at 2.09 Å, 1 V at 2.79 Å
V ×1 at 0.5403 0.1771 0.3196; neighbours 4 O at 1.85–2.09 Å, 2 F at 2.08 Å, 1 V at 2.79 Å
V ×1 at 0.9922 0.3179 0.6725; neighbours 3 O at 1.87–1.97 Å, 3 F at 1.99–2.06 Å, 1 V at 2.82 Å
V ×1 at 0.9738 0.6629 0.3427; neighbours 3 O at 1.87–2.02 Å, 3 F at 2.02–2.09 Å
V ×1 at 0.0109 0.0042 0.9851; neighbours 4 O at 1.93–1.99 Å, 2 F at 2.07 Å, 1 V at 2.82 Å
O ×1 at 0.8020 0.3724 0.4409; neighbours 3 V at 1.89–1.97 Å
O ×1 at 0.8025 0.0363 0.7624; neighbours 3 V at 1.86–1.94 Å
O ×1 at 0.7018 0.2034 0.0925; neighbours 3 V at 1.85–1.99 Å
O ×1 at 0.6967 0.8705 0.4353; neighbours 3 V at 1.87–1.98 Å
O ×1 at 0.2974 0.4804 0.2272; neighbours 3 V at 1.74–2.09 Å
O ×1 at 0.3004 0.7866 0.8987; neighbours 3 V at 1.93–1.96 Å
O ×1 at 0.2098 0.2979 0.8913; neighbours 3 V at 1.85–1.95 Å
F ×1 at 0.7940 0.7007 0.0987; neighbours 3 V at 2.02–2.09 Å
F ×1 at 0.7059 0.5360 0.7811; neighbours 3 V at 1.99–2.10 Å
F ×1 at 0.3011 0.1285 0.5560; neighbours 3 V at 1.99–2.08 Å
F ×1 at 0.1951 0.9702 0.2342; neighbours 3 V at 2.07–2.10 Å
F ×1 at 0.2031 0.6268 0.5723; neighbours 3 V at 2.04–2.07 Å
Volume 191.2 Å³ per formula unit, formation energy -2.751 eV/atom